Reactions of solids, 0 K (computed, from a machine-learned potential)

3 ZnS + MnS -> Zn3MnS4   8 ± 18 kJ/mol
2 CsBr + CaBr2 -> Cs2CaBr4   -24 ± 5 kJ/mol
3 BaBr2 + 2 LaBr3 -> Ba3La2Br12   77 ± 12 kJ/mol
2 Tl2S + TiS2 -> Tl4TiS4   -38 ± 20 kJ/mol

BaS + Bi2S3 -> BaBi2S4
Formation energies (kJ/mol): BaS -473; Bi2S3 -144; BaBi2S4 -647.
ΔE = 1×(-647) − 1×(-473) − 1×(-144) = -30 ± 15 kJ/mol

In2S3 + 3 Sm2S3 -> 2 Sm3InS6
Formation energies (kJ/mol): In2S3 -357.7; Sm2S3 -1152.1; Sm3InS6 -1921.5.
ΔE = 2×(-1921.5) − 1×(-357.7) − 3×(-1152.1) ≈ -29 ± 40 kJ/mol

3 CsCl + 2 FeCl3 -> Cs3Fe2Cl9
Formation energies (kJ/mol): CsCl -444; FeCl3 -409; Cs3Fe2Cl9 -2309.
ΔE = 1×(-2309) − 3×(-444) − 2×(-409) = -159 ± 10 kJ/mol

7 Y2O3 + Dy2O3 -> 2 DyY7O12
Formation energies (kJ/mol): Y2O3 -1923.92; Dy2O3 -1871.33; DyY7O12 -7677.61.
ΔE = 2×(-7677.61) − 7×(-1923.92) − 1×(-1871.33) ≈ -16 ± 60 kJ/mol

MnS + Rb2S -> Rb2MnS2
Formation energies (kJ/mol): MnS -218.6; Rb2S -350.8; Rb2MnS2 -645.0.
ΔE = 1×(-645.0) − 1×(-218.6) − 1×(-350.8) ≈ -76 ± 11 kJ/mol

BaTe + Tm2Te3 -> BaTm2Te4
Formation energies (kJ/mol): BaTe -406; Tm2Te3 -782; BaTm2Te4 -1222.
ΔE = 1×(-1222) − 1×(-406) − 1×(-782) = -34 ± 20 kJ/mol

Rb2O + 3 In2O3 -> 2 RbIn3O5
Formation energies (kJ/mol): Rb2O -323.97; In2O3 -928.66; RbIn3O5 -1630.80.
ΔE = 2×(-1630.80) − 1×(-323.97) − 3×(-928.66) ≈ -152 ± 30 kJ/mol

CaO + 3 PdO -> CaPd3O4
Formation energies (kJ/mol): CaO -635; PdO -113; CaPd3O4 -1043.
ΔE = 1×(-1043) − 1×(-635) − 3×(-113) = -69 ± 13 kJ/mol

3 FeF3 + 5 NaF ⟶ Na5Fe3F14   -112 ± 15 kJ/mol
K2O + 2 ZnO ⟶ K2Zn2O3   -70 ± 11 kJ/mol
4 CsF + 3 CuF2 ⟶ Cs4Cu3F10   -176 ± 12 kJ/mol